Crystal structure (calculated, from a machine-learned potential, ±0.7 kcal/mol per atom)

NaFeS2O14
Space group C2/c (No. 15), 72 atoms in the conventional cell
Cell: a = 10.574 Å, b = 6.711 Å, c = 14.230 Å, β = 109.99 °
Na ×4 at 0.5000 0.9872 0.2500; neighbours 6 O at 2.34–2.52 Å
Fe ×4 at 0.7500 0.7500 0.0000; neighbours 6 O at 1.82–2.40 Å
S ×8 at 0.7578 0.0674 0.1347; neighbours 4 O at 1.42–1.60 Å
O ×8 at 0.7416 0.0226 0.0270; neighbours 1 S at 1.51 Å, 1 Fe at 1.88 Å
O ×8 at 0.1766 0.2898 0.8655; neighbours 1 O at 1.47 Å, 1 Fe at 1.82 Å, 1 Na at 2.52 Å
O ×8 at 0.4611 0.2977 0.9754; neighbours 1 O at 1.20 Å, 1 Fe at 2.40 Å
O ×8 at 0.8630 0.8970 0.1909; neighbours 1 O at 1.47 Å, 1 S at 1.60 Å
O ×8 at 0.8297 0.2470 0.1697; neighbours 1 S at 1.42 Å, 1 Na at 2.40 Å
O ×8 at 0.6331 0.0404 0.1508; neighbours 1 S at 1.43 Å, 1 Na at 2.34 Å
O ×8 at 0.0462 0.8778 0.6019; neighbours 1 O at 1.20 Å
Volume 237.2 Å³ per formula unit, formation energy -389 kcal/mol